Polymorphs of Pb3Sb (computed, ±3 kJ/mol)

1) P6_3/mmc, 115.6 Å³ per formula unit, energy above the lowest 0.0 kJ/mol; a = 6.838 Å, c = 5.708 Å
   Sb (0.667, 0.333, 0.250): 12 Pb at 3.42–3.46 Å
   Pb (0.338, 0.169, 0.750): 8 Pb at 3.38–3.48 Å, 4 Sb at 3.42–3.46 Å

2) P-6m2, 114.8 Å³ per formula unit, energy above the lowest 8.7 kJ/mol; a = 3.409 Å, c = 11.403 Å
   Sb (0.667, 0.333, 0.000): 6 Pb at 3.42 Å
   Pb (0.667, 0.333, 0.500): 12 Pb at 3.41–3.51 Å
   Pb (0.333, 0.667, 0.245): 9 Pb at 3.41–3.51 Å, 3 Sb at 3.42 Å

Polymorphs of Pb2SeS

A) P4/mmm, 107.8 Å³ per formula unit, energy above the lowest 3.6 kJ/mol; a = 4.240 Å, c = 5.997 Å
   Pb (0.000, 0.000, 0.000): 4 Se at 3.00 Å, 2 S at 3.00 Å
   Pb (0.500, 0.500, 0.500): 4 S at 3.00 Å, 2 Se at 3.00 Å
   Se (0.500, 0.500, 0.000): 6 Pb at 3.00 Å
   S (0.000, 0.000, 0.500): 6 Pb at 3.00 Å

B) R-3m, 107.5 Å³ per formula unit, energy above the lowest 0.0 kJ/mol; a = 4.237 Å, c = 20.749 Å
   Pb (0.667, 0.333, 0.580): 3 S at 2.96 Å, 3 Se at 3.04 Å
   Se (0.667, 0.333, 0.333): 6 Pb at 3.04 Å
   S (0.000, 0.000, 0.500): 6 Pb at 2.96 Å